LiNiMn2O6 polymorphs (computed, from a machine-learned potential, ±7 meV/atom)

1) C2/c, 105.2 Å³ per formula unit, relative energy 0 meV/atom; a = 8.582 Å, b = 4.874 Å, c = 10.172 Å, β = 98.4 °
   Li (0.500, 0.362, 0.250): 4 O at 2.02–2.06 Å
   Mn (0.417, 0.252, 0.504): 6 O at 1.88–1.92 Å, 1 Mn at 2.82 Å
   Ni (0.250, 0.750, 0.500): 6 O at 1.87–2.08 Å
   O (0.587, 0.435, 0.604): 2 Mn at 1.88 Å, 1 Li at 2.02 Å, 1 Ni at 2.08 Å
   O (0.434, 0.909, 0.597): 1 Ni at 1.90 Å, 2 Mn at 1.91 Å, 1 Li at 2.06 Å
   O (0.734, 0.580, 0.405): 1 Ni at 1.87 Å, 2 Mn at 1.89–1.92 Å

2) P-1, 99.3 Å³ per formula unit, relative energy 3 meV/atom; a = 2.862 Å, b = 5.742 Å, c = 6.401 Å, α = 75.5 °, β = 77.2 °, γ = 88.3 °
   Li (0.500, 0.500, 0.500): 6 O at 2.06–2.13 Å
   Mn (0.819, 0.679, 0.838): 6 O at 1.86–1.93 Å
   Ni (0.500, 0.000, 0.500): 6 O at 1.88–2.07 Å
   O (0.047, 0.244, 0.469): 1 Mn at 1.86 Å, 2 Ni at 1.88–2.07 Å, 2 Li at 2.06–2.13 Å
   O (0.672, 0.548, 0.153): 3 Mn at 1.92 Å, 1 Li at 2.11 Å
   O (0.678, 0.100, 0.187): 2 Mn at 1.88 Å, 1 Ni at 1.90 Å

---

LiNiO2 polymorphs (±0.6 kcal/mol)

1) P1, 32.4 Å³ per formula unit, relative energy 3.8 kcal/mol; a = 5.697 Å, b = 5.706 Å, c = 7.964 Å, α = 90.2 °, β = 90.1 °, γ = 91.3 °
   Li: 6 O at 1.92–2.21 Å
   Ni: 6 O at 1.86–2.08 Å
   O: 2 to 4 Ni at 1.86–2.08 Å, 2 to 4 Li at 1.92–2.21 Å
2) P2/c, 32.3 Å³ per formula unit, relative energy 3.4 kcal/mol; a = 5.626 Å, b = 5.626 Å, c = 9.898 Å, β = 124.4 °
   Li: 6 O at 1.93–2.21 Å
   Ni: 6 O at 1.87–2.08 Å
   O: 2 to 4 Ni at 1.87–2.08 Å, 2 to 4 Li at 1.93–2.21 Å
3) C2/m, 33.1 Å³ per formula unit, relative energy 0.4 kcal/mol; a = 9.831 Å, b = 5.731 Å, c = 5.776 Å, β = 125.6 °
   Li: 6 O at 2.00–2.20 Å
   Ni: 6 O at 1.88–2.08 Å
   O: 3 Ni at 1.88–2.08 Å, 3 Li at 2.00–2.20 Å
4) P1, 35.8 Å³ per formula unit, relative energy 22.2 kcal/mol; a = 5.377 Å, b = 5.846 Å, c = 6.422 Å, α = 98.7 °, β = 99.8 °, γ = 112.0 °
   Li: 4 to 5 O at 1.80–2.46 Å
   Ni: 6 O at 1.85–2.26 Å
   O: 2 to 4 Ni at 1.85–2.26 Å, 1 to 3 Li at 1.80–2.46 Å, 0 to 1 O at 1.54 Å
5) P1, 33.2 Å³ per formula unit, relative energy 0.0 kcal/mol; a = 4.920 Å, b = 4.929 Å, c = 4.959 Å, α = 71.0 °, β = 80.0 °, γ = 61.0 °
   Li: 6 O at 1.99–2.30 Å
   Ni: 6 O at 1.86–2.06 Å
   O: 3 Ni at 1.86–2.06 Å, 3 Li at 1.99–2.30 Å
6) C2/m, 35.5 Å³ per formula unit, relative energy 5.4 kcal/mol; a = 19.939 Å, b = 2.800 Å, c = 5.153 Å, β = 99.2 °
   Li: 4 O at 1.89–2.07 Å
   Ni: 6 O at 1.88–2.13 Å
   O: 3 Ni at 1.88–2.13 Å, 2 Li at 1.89–2.07 Å
7) P-1, 32.3 Å³ per formula unit, relative energy 3.5 kcal/mol; a = 5.628 Å, b = 5.628 Å, c = 5.685 Å, α = 119.5 °, β = 119.2 °, γ = 90.5 °
   Li: 6 O at 1.94–2.20 Å
   Ni: 6 O at 1.87–2.07 Å
   O: 2 to 4 Ni at 1.87–2.07 Å, 2 to 4 Li at 1.94–2.20 Å
8) C2/m, 33.1 Å³ per formula unit, relative energy 0.3 kcal/mol; a = 5.101 Å, b = 2.763 Å, c = 5.067 Å, β = 112.2 °
   Li: 6 O at 2.08–2.12 Å
   Ni: 6 O at 1.89–2.11 Å
   O: 3 Ni at 1.89–2.11 Å, 3 Li at 2.08–2.12 Å

---

LiNiP2O7 polymorphs (±7 meV/atom)

A) P2_1, 119.4 Å³ per formula unit, energy above the lowest 1 meV/atom
   Li: 4 O at 1.93–2.01 Å
   Ni: 6 O at 1.85–2.10 Å
   P: 4 O at 1.50–1.60 Å
   O: 1 to 2 P at 1.50–1.60 Å, 0 to 1 Ni at 1.85–2.10 Å, 0 to 1 Li at 1.93–2.01 Å

B) C2/c, 110.6 Å³ per formula unit, energy above the lowest 0 meV/atom
   Li: 5 O at 1.92–2.32 Å
   Ni: 6 O at 1.86–2.12 Å
   P: 4 O at 1.49–1.59 Å
   O: 1 to 2 P at 1.49–1.59 Å, 0 to 1 Ni at 1.86–2.12 Å, 0 to 1 Li at 1.92–2.32 Å

C) P-1, 113.9 Å³ per formula unit, energy above the lowest 8 meV/atom
   Li: 4 O at 1.84–2.05 Å
   Ni: 6 O at 1.86–2.30 Å
   P: 4 O at 1.47–1.59 Å
   O: 1 to 2 P at 1.47–1.59 Å, 0 to 2 Ni at 1.86–2.30 Å, 0 to 2 Li at 1.84–2.05 Å

D) P-1, 110.1 Å³ per formula unit, energy above the lowest 36 meV/atom
   Li: 5 O at 1.87–2.38 Å
   Ni: 6 O at 1.86–2.24 Å
   P: 4 O at 1.47–1.58 Å
   O: 1 to 2 P at 1.47–1.58 Å, 0 to 2 Li at 1.87–2.38 Å, 0 to 2 Ni at 1.86–2.24 Å